Crystal structures (computed, machine-learned potential, ±1.2 kcal/mol per atom)

### YbSi3
Space group I4/mmm (No. 139), 32 atoms in the conventional cell
Cell: a = 7.123 Å, c = 10.712 Å
Yb ×4 at 0.0000 0.0000 0.8299
Yb ×4 at 0.5000 0.0000 0.7500
Si ×16 at 0.3150 0.3150 0.8865
Si ×8 at 0.5000 0.8293 0.5000
Volume 67.9 Å³ per formula unit, formation energy −22 kcal/mol

---

### ZnSi3
Space group C2 (No. 5), 8 atoms in the conventional cell
Cell: a = 5.042 Å, b = 6.255 Å, c = 5.013 Å, β = 110.64 °
Zn ×2 at 0.0000 0.8169 0.5000
Si ×4 at 0.7048 0.9645 0.7283
Si ×2 at 0.5000 0.7543 0.0000
Volume 74.0 Å³ per formula unit, formation energy 25 kcal/mol

---

### Zr6Zn23Si
Space group Fm-3m (No. 225), 120 atoms in the conventional cell
Cell: a = 12.332 Å
Zr ×24 at 0.2896 0.0000 0.0000
Zn ×32 at 0.6233 0.1233 0.6233
Zn ×24 at 0.5000 0.2500 0.7500
Zn ×32 at 0.3351 0.3351 0.3351
Zn ×4 at 0.0000 0.0000 0.0000
Si ×4 at 0.5000 0.5000 0.5000
Volume 468.8 Å³ per formula unit, formation energy −209 kcal/mol

---

### Zr3Si2
Space group P4/mbm (No. 127), 10 atoms in the conventional cell
Cell: a = 7.066 Å, c = 3.685 Å
Zr ×4 at 0.6737 0.1737 0.5000
Zr ×2 at 0.5000 0.5000 0.0000
Si ×4 at 0.1227 0.6227 0.0000
Volume 92.0 Å³ per formula unit, formation energy −107 kcal/mol

---

### Zr5Si4
Space group P4_12_12 (No. 92), 36 atoms in the conventional cell
Cell: a = 7.102 Å, c = 12.976 Å
Zr ×8 at 0.3540 0.5009 0.3767
Zr ×8 at 0.9986 0.6511 0.0348
Zr ×4 at 0.6751 0.6751 0.5000
Si ×8 at 0.0499 0.6992 0.4375
Si ×8 at 0.8537 0.7945 0.8229
Volume 163.6 Å³ per formula unit, formation energy −197 kcal/mol

---

### Zr5Si3
Space group Pm (No. 6), 8 atoms in the conventional cell
Cell: a = 6.438 Å, b = 3.696 Å, c = 7.057 Å, β = 91.91 °
Zr ×1 at 0.2968 0.0000 0.1647
Zr ×1 at 0.6869 0.0000 0.8559
Zr ×1 at 0.8372 0.0000 0.2907
Zr ×1 at 0.1489 0.0000 0.6708
Zr ×1 at 0.5387 0.5000 0.5150
Si ×1 at 0.1281 0.5000 0.3947
Si ×1 at 0.3695 0.5000 0.8683
Si ×1 at 0.6039 0.5000 0.1299
Volume 167.8 Å³ per formula unit, formation energy −78 kcal/mol